NaCl3 polymorphs (computed, from a machine-learned potential, ±0.6 kcal/mol)

a) P1, 104.2 Å³ per formula unit, energy above the lowest 0.0 kcal/mol; a = 3.801 Å, b = 7.333 Å, c = 7.729 Å, α = 102.6 °, β = 91.0 °, γ = 97.1 °
   Na (0.004, 0.062, 0.500): 6 Cl at 2.69–3.25 Å
   Na (0.004, 0.061, 1.000): 6 Cl at 2.69–3.26 Å
   Cl (0.898, 0.607, 0.898): 1 Cl at 1.99 Å, 1 Na at 3.22 Å
   Cl (0.500, 0.035, 0.243): 4 Na at 2.69–2.75 Å
   Cl (0.499, 0.427, 0.432): 1 Cl at 2.02 Å, 1 Na at 3.22 Å
   Cl (0.091, 0.521, 0.103): 1 Cl at 1.99 Å, 1 Na at 3.26 Å
   Cl (0.509, 0.089, 0.757): 4 Na at 2.69–2.75 Å
   Cl (0.496, 0.697, 0.567): 1 Cl at 2.02 Å, 1 Na at 3.25 Å

b) Pnma, 92.3 Å³ per formula unit, energy above the lowest 4.4 kcal/mol; a = 8.674 Å, b = 5.365 Å, c = 7.937 Å
   Na (0.830, 0.750, 0.572): 9 Cl at 2.74–3.31 Å
   Cl (0.641, 0.750, 0.868): 4 Na at 2.74–3.15 Å
   Cl (0.589, 0.750, 0.294): 1 Cl at 2.03 Å, 3 Na at 3.04–3.28 Å
   Cl (0.894, 0.750, 0.064): 1 Cl at 2.03 Å, 2 Na at 3.31 Å

* * *

NaLi4Cl5 polymorphs (±7 meV/atom)

A) C2/m, 173.7 Å³ per formula unit, relative energy 0 meV/atom
   Na: 6 Cl at 2.68 Å
   Li: 6 Cl at 2.50–2.60 Å
   Li: 6 Cl at 2.50–2.68 Å
   Cl: 5 Li at 2.50–2.60 Å, 1 Na at 2.68 Å
   Cl: 4 Li at 2.50–2.68 Å, 2 Na at 2.69 Å
   Cl: 6 Li at 2.54–2.56 Å

B) I4/m, 174.0 Å³ per formula unit, relative energy 3 meV/atom
   Na: 6 Cl at 2.61–2.69 Å
   Li: 6 Cl at 2.48–2.62 Å
   Cl: 5 Li at 2.48–2.62 Å, 1 Na at 2.69 Å
   Cl: 4 Li at 2.60 Å, 2 Na at 2.61 Å